# Crystal structures (calculated, ±0.03 eV/atom)

### CsNaF3
Space group Pnma (No. 62), 20 atoms in the conventional cell
Cell: a = 6.570 Å, b = 4.485 Å, c = 12.167 Å
Cs ×4 at 0.0788 0.7500 0.6541; neighbours 10 F at 2.96–3.71 Å
Na ×4 at 0.0457 0.2500 0.8784; neighbours 6 F at 2.25–2.64 Å
F ×4 at 0.2436 0.7500 0.0082; neighbours 1 Na at 2.35 Å, 3 Cs at 2.96–3.09 Å
F ×4 at 0.9741 0.2500 0.0922; neighbours 3 Na at 2.27–2.64 Å, 3 Cs at 3.03–3.71 Å
F ×4 at 0.3174 0.2500 0.7654; neighbours 2 Na at 2.25–2.31 Å, 4 Cs at 2.99–3.05 Å
Volume 89.6 Å³ per formula unit, formation energy -2.261 eV/atom

---

### CsNaNbOF5
Space group Pbcn (No. 60), 72 atoms in the conventional cell
Cell: a = 8.247 Å, b = 13.219 Å, c = 11.080 Å
Cs ×4 at 0.0000 0.9247 0.2500; neighbours 10 F at 2.93–3.47 Å, 2 O at 3.20 Å
Cs ×4 at 0.0000 0.3807 0.2500; neighbours 8 F at 3.01–3.39 Å, 2 O at 3.25 Å
Na ×8 at 0.2473 0.6455 0.4239; neighbours 5 F at 2.23–2.37 Å, 1 O at 2.32 Å
Nb ×8 at 0.2442 0.6336 0.0833; neighbours 1 O at 1.74 Å, 5 F at 1.95–2.09 Å
O ×8 at 0.2128 0.5870 0.2283; neighbours 1 Nb at 1.74 Å, 1 Na at 2.32 Å, 2 Cs at 3.20–3.25 Å
F ×8 at 0.0204 0.6207 0.0302; neighbours 1 Nb at 1.95 Å, 1 Na at 2.29 Å, 1 Cs at 3.11 Å
F ×8 at 0.2231 0.8130 0.4071; neighbours 1 Nb at 2.09 Å, 1 Na at 2.23 Å, 2 Cs at 2.93–3.01 Å
F ×8 at 0.4764 0.6560 0.1029; neighbours 1 Nb at 1.95 Å, 1 Na at 2.30 Å, 2 Cs at 3.39–3.47 Å
F ×8 at 0.2974 0.5035 0.0111; neighbours 1 Nb at 1.95 Å, 1 Na at 2.23 Å, 2 Cs at 3.30–3.47 Å
F ×8 at 0.2152 0.7780 0.1156; neighbours 1 Nb at 1.96 Å, 1 Na at 2.37 Å, 2 Cs at 3.02–3.09 Å
Volume 151.0 Å³ per formula unit, formation energy -3.191 eV/atom

---

### Cs2NaNiF6
Space group I4/mmm (No. 139), 20 atoms in the conventional cell
Cell: a = 6.047 Å, c = 8.653 Å
Cs ×4 at 0.0000 0.5000 0.2500; neighbours 12 F at 3.03–3.06 Å
Na ×2 at 0.5000 0.5000 0.0000; neighbours 6 F at 2.30–2.45 Å
Ni ×2 at 0.5000 0.5000 0.5000; neighbours 6 F at 1.82–2.02 Å
F ×4 at 0.0000 0.0000 0.2340; neighbours 1 Ni at 2.02 Å, 1 Na at 2.30 Å, 4 Cs at 3.03 Å
F ×8 at 0.7866 0.7866 0.0000; neighbours 1 Ni at 1.82 Å, 1 Na at 2.45 Å, 4 Cs at 3.06 Å
Volume 158.2 Å³ per formula unit, formation energy -2.621 eV/atom

---

### Cs2NaPbF6
Space group Fm-3m (No. 225), 40 atoms in the conventional cell
Cell: a = 9.027 Å
Cs ×8 at 0.7500 0.7500 0.7500; neighbours 12 F at 3.19 Å
Na ×4 at 0.0000 0.0000 0.0000; neighbours 6 F at 2.30 Å
Pb ×4 at 0.5000 0.5000 0.5000; neighbours 6 F at 2.21 Å
F ×24 at 0.2549 0.0000 0.0000; neighbours 1 Pb at 2.21 Å, 1 Na at 2.30 Å, 4 Cs at 3.19 Å
Volume 183.9 Å³ per formula unit, formation energy -2.614 eV/atom

---

### Cs2NaRhF6
Space group Fm-3m (No. 225), 40 atoms in the conventional cell
Cell: a = 8.666 Å
Cs ×8 at 0.7500 0.7500 0.2500; neighbours 12 F at 3.07 Å
Na ×4 at 0.0000 0.0000 0.0000; neighbours 6 F at 2.35 Å
Rh ×4 at 0.0000 0.0000 0.5000; neighbours 6 F at 1.98 Å
F ×24 at 0.7289 0.0000 0.0000; neighbours 1 Rh at 1.98 Å, 1 Na at 2.35 Å, 4 Cs at 3.07 Å
Volume 162.7 Å³ per formula unit, formation energy -2.607 eV/atom

---

### Cs2NaRuF6
Space group I4/mmm (No. 139), 20 atoms in the conventional cell
Cell: a = 6.128 Å, c = 8.763 Å
Cs ×4 at 0.5000 0.0000 0.7500; neighbours 12 F at 3.07–3.09 Å
Na ×2 at 0.5000 0.5000 0.0000; neighbours 6 F at 2.34 Å
Ru ×2 at 0.0000 0.0000 0.0000; neighbours 6 F at 1.98–2.04 Å
F ×8 at 0.2710 0.2710 0.5000; neighbours 1 Ru at 1.98 Å, 1 Na at 2.35 Å, 4 Cs at 3.09 Å
F ×4 at 0.0000 0.0000 0.7668; neighbours 1 Ru at 2.04 Å, 1 Na at 2.34 Å, 4 Cs at 3.07 Å
Volume 164.5 Å³ per formula unit, formation energy -2.603 eV/atom

---

### CsNaSnF6
Space group Pbcn (No. 60), 72 atoms in the conventional cell
Cell: a = 8.240 Å, b = 13.272 Å, c = 11.058 Å
Cs ×4 at 0.5000 0.1150 0.2500; neighbours 14 F at 3.05–3.92 Å
Cs ×4 at 0.0000 0.0688 0.2500; neighbours 12 F at 2.97–3.52 Å
Na ×8 at 0.7485 0.1420 0.9265; neighbours 6 F at 2.21–2.41 Å
Sn ×8 at 0.2511 0.1389 0.9255; neighbours 6 F at 1.95–1.97 Å
F ×8 at 0.2857 0.7201 0.3792; neighbours 1 Sn at 1.96 Å, 1 Na at 2.41 Å, 2 Cs at 3.03–3.09 Å
F ×8 at 0.2026 0.9977 0.4812; neighbours 1 Sn at 1.96 Å, 1 Na at 2.21 Å, 3 Cs at 3.20–3.87 Å
F ×8 at 0.0208 0.8434 0.3887; neighbours 1 Sn at 1.95 Å, 1 Na at 2.29 Å, 2 Cs at 3.37–3.40 Å
F ×8 at 0.4804 0.8795 0.4628; neighbours 1 Sn at 1.95 Å, 1 Na at 2.26 Å, 2 Cs at 3.18–3.92 Å
F ×8 at 0.2138 0.4150 0.2625; neighbours 1 Sn at 1.96 Å, 1 Na at 2.24 Å, 2 Cs at 3.12–3.19 Å
F ×8 at 0.2201 0.1881 0.0919; neighbours 1 Sn at 1.97 Å, 1 Na at 2.28 Å, 2 Cs at 2.97–3.05 Å
Volume 151.1 Å³ per formula unit, formation energy -2.975 eV/atom

---

### Cs2NaSrF6
Space group C2 (No. 5), 20 atoms in the conventional cell
Cell: a = 11.195 Å, b = 6.758 Å, c = 6.245 Å, β = 123.89 °
Cs ×4 at 0.2630 0.0110 0.7633; neighbours 12 F at 3.03–3.73 Å
Na ×2 at 0.5000 0.9637 0.5000; neighbours 6 F at 2.13–2.34 Å
Sr ×2 at 0.5000 0.5108 0.0000; neighbours 6 F at 2.26–2.67 Å
F ×4 at 0.5010 0.7631 0.7631; neighbours 1 Na at 2.13 Å, 1 Sr at 2.26 Å, 4 Cs at 3.13–3.41 Å
F ×4 at 0.2477 0.9588 0.2492; neighbours 1 Sr at 2.33 Å, 1 Na at 2.34 Å, 4 Cs at 3.03–3.73 Å
F ×4 at 0.5002 0.2789 0.6546; neighbours 1 Na at 2.34 Å, 1 Sr at 2.67 Å, 4 Cs at 3.06–3.58 Å
Volume 196.1 Å³ per formula unit, formation energy -2.914 eV/atom